Crystal structures (computed, ±0.05 eV/atom)

MnTa2Re2Se8
Space group P3m1 (No. 156), 13 atoms in the conventional cell
Cell: a = 3.412 Å, c = 25.314 Å
Ta ×1 at 0.0000 0.0000 0.3859; neighbours 6 Se at 2.58–2.61 Å
Ta ×1 at 0.0000 0.0000 0.8708; neighbours 6 Se at 2.58 Å
Mn ×1 at 0.0000 0.0000 0.2485; neighbours 6 Se at 2.59–2.65 Å
Re ×1 at 0.0000 0.0000 0.1113; neighbours 6 Se at 2.49–2.66 Å
Re ×1 at 0.0000 0.0000 0.6296; neighbours 6 Se at 2.51 Å
Se ×1 at 0.6667 0.3333 0.3182; neighbours 3 Ta at 2.61 Å, 3 Mn at 2.65 Å
Se ×1 at 0.6667 0.3333 0.8048; neighbours 3 Ta at 2.58 Å
Se ×1 at 0.3333 0.6667 0.1819; neighbours 3 Mn at 2.59 Å, 3 Re at 2.66 Å
Se ×1 at 0.3333 0.6667 0.6912; neighbours 3 Re at 2.51 Å
Se ×1 at 0.3333 0.6667 0.0514; neighbours 3 Re at 2.49 Å
Se ×1 at 0.3333 0.6667 0.5681; neighbours 3 Re at 2.51 Å
Se ×1 at 0.6667 0.3333 0.4516; neighbours 3 Ta at 2.58 Å
Se ×1 at 0.6667 0.3333 0.9367; neighbours 3 Ta at 2.58 Å
Volume 255.2 Å³ per formula unit, formation energy -0.489 eV/atom
Same arrangement of atoms: CuTa2Re2Se8, FeTa2Re2Se8

TaMnRe2
Space group Fm-3m (No. 225), 16 atoms in the conventional cell
Cell: a = 6.206 Å
Ta ×4 at 0.5000 0.5000 0.5000; neighbours 8 Re at 2.69 Å, 6 Mn at 3.10 Å
Mn ×4 at 0.5000 0.0000 0.5000; neighbours 8 Re at 2.69 Å, 6 Ta at 3.10 Å
Re ×8 at 0.2500 0.2500 0.7500; neighbours 4 Mn at 2.69 Å, 4 Ta at 2.69 Å, 6 Re at 3.10 Å
Volume 59.7 Å³ per formula unit, formation energy -0.058 eV/atom
Same arrangement of atoms: Pd2AuBi, LiEr2Ru, TiNbRu2, ZrRh2Al


Crystal structure (±0.05 eV per atom)

Ta2MnRe
Space group Fm-3m (No. 225), 16 atoms in the conventional cell
Cell: a = 6.250 Å
Ta ×8 at 0.7500 0.2500 0.2500; neighbours 4 Re at 2.71 Å, 4 Mn at 2.71 Å, 6 Ta at 3.13 Å
Mn ×4 at 0.5000 0.0000 0.5000; neighbours 8 Ta at 2.71 Å, 6 Re at 3.13 Å
Re ×4 at 0.5000 0.0000 0.0000; neighbours 8 Ta at 2.71 Å, 6 Mn at 3.13 Å
Volume 61.0 Å³ per formula unit, formation energy -1.31 eV per formula unit
Same arrangement of atoms: TiFe2Ge, CrIrAl2, LiSc2Tc, Ti2TcPt